Sm2S3 with sulfides of the alkali metals (computed, ±0.09 eV)

element  reaction                 reaction energy per formula unit formed (eV)
Li       Li2S + Sm2S3 → 2 LiSmS2  0.01
Na       Na2S + Sm2S3 → 2 NaSmS2  −0.47
K        K2S + Sm2S3 → 2 KSmS2    −0.70
Rb       Rb2S + Sm2S3 → 2 RbSmS2  −0.70
Cs       Cs2S + Sm2S3 → 2 CsSmS2  −0.65

Tb2S3 with sulfides of the alkali metals

{"element": "Li", "reaction": "Li2S + Tb2S3 → 2 LiTbS2", "energy per formula unit of product (eV)": "-0.12", "change in volume (%)": "6.0"}
{"element": "Na", "reaction": "Na2S + Tb2S3 → 2 NaTbS2", "energy per formula unit of product (eV)": "-0.57", "change in volume (%)": "2.6"}
{"element": "K", "reaction": "K2S + Tb2S3 → 2 KTbS2", "energy per formula unit of product (eV)": "-0.77", "change in volume (%)": "-0.6"}
{"element": "Rb", "reaction": "Rb2S + Tb2S3 → 2 RbTbS2", "energy per formula unit of product (eV)": "-0.75", "change in volume (%)": "-1.9"}
{"element": "Cs", "reaction": "Cs2S + Tb2S3 → 2 CsTbS2", "energy per formula unit of product (eV)": "-0.70", "change in volume (%)": "2.7"}

Y2O3 with oxides of the alkali metals (±1.5 kcal/mol)

| element | reaction | energy per formula unit of product (kcal/mol) |
| --- | --- | --- |
| Li | Li2O + Y2O3 → 2 LiYO2 | 1 |
| Na | Na2O + Y2O3 → 2 NaYO2 | -12 |
| K | K2O + Y2O3 → 2 KYO2 | -16 |
| Rb | Rb2O + Y2O3 → 2 RbYO2 | -14 |
| Cs | Cs2O + Y2O3 → 2 CsYO2 | -8 |

Y2S3 with sulfides of the alkali metals (±2 kcal/mol)

Li: reaction Li2S + Y2S3 ⟶ 2 LiYS2; reaction energy per formula unit formed -5 kcal/mol. Na: reaction Na2S + Y2S3 ⟶ 2 NaYS2; reaction energy per formula unit formed -15 kcal/mol. K: reaction K2S + Y2S3 ⟶ 2 KYS2; reaction energy per formula unit formed -20 kcal/mol. Rb: reaction Rb2S + Y2S3 ⟶ 2 RbYS2; reaction energy per formula unit formed -19 kcal/mol.

Yb2S3 with sulfides of the alkali metals (±0.09 eV)

{"element": "Li", "reaction": "Li2S + Yb2S3 = 2 LiYbS2", "reaction energy per formula unit formed (eV)": "-0.40"}
{"element": "Na", "reaction": "Na2S + Yb2S3 = 2 NaYbS2", "reaction energy per formula unit formed (eV)": "-0.83"}
{"element": "Rb", "reaction": "Rb2S + Yb2S3 = 2 RbYbS2", "reaction energy per formula unit formed (eV)": "-0.97"}
{"element": "Cs", "reaction": "Cs2S + Yb2S3 = 2 CsYbS2", "reaction energy per formula unit formed (eV)": "-0.89"}

Bi2O3 with oxides of group 13 (±1.9 kcal/mol)

element  reaction                   energy per formula unit of product (kcal/mol)  change in volume (%)
B        B2O3 + Bi2O3 -> 2 BiBO3    -4                                             9.4
Al       Al2O3 + Bi2O3 -> 2 AlBiO3  5                                              -11.1
Ga       Ga2O3 + Bi2O3 -> 2 GaBiO3  2                                              2.3
In       In2O3 + Bi2O3 -> 2 InBiO3  3                                              -5.1